# Polymorphs of LiSr2O12 (calculated, ±2 kcal/mol)

a) P1, 214.3 Å³ per formula unit, relative energy 15.1 kcal/mol; a = 5.253 Å, b = 5.301 Å, c = 8.458 Å, α = 97.4 °, β = 104.5 °, γ = 105.9 °
   Sr: 11 O at 2.49–3.27 Å
   Li: 6 O at 1.98–2.37 Å
   O: 1 O at 1.20–1.34 Å, 1 to 3 Sr at 2.49–3.27 Å, 0 to 1 Li at 1.98–2.37 Å
b) P1, 234.1 Å³ per formula unit, relative energy 0.0 kcal/mol; a = 4.842 Å, b = 4.930 Å, c = 10.077 Å, α = 103.3 °, β = 90.1 °, γ = 90.0 °
   Sr: 10 O at 2.47–3.13 Å
   Li: 5 O at 1.94–2.42 Å
   O: 1 O at 1.20–1.52 Å, 0 to 2 Li at 1.94–2.42 Å, 0 to 3 Sr at 2.47–3.13 Å
c) P1, 202.3 Å³ per formula unit, relative energy 18.8 kcal/mol; a = 5.183 Å, b = 5.851 Å, c = 7.436 Å, α = 89.7 °, β = 71.0 °, γ = 72.5 °
   Sr: 10 to 12 O at 2.53–3.22 Å
   Li: 6 O at 2.03–2.33 Å
   O: 1 O at 1.22–1.34 Å, 0 to 1 Li at 2.03–2.33 Å, 1 to 3 Sr at 2.53–3.22 Å
d) P1, 197.8 Å³ per formula unit, relative energy 15.7 kcal/mol; a = 5.230 Å, b = 5.650 Å, c = 7.454 Å, α = 92.7 °, β = 105.9 °, γ = 109.1 °
   Sr: 12 O at 2.52–3.31 Å
   Li: 6 O at 2.03–2.28 Å
   O: 1 O at 1.22–1.34 Å, 1 to 3 Sr at 2.52–3.31 Å, 0 to 1 Li at 2.03–2.28 Å

# Polymorphs of LiSr2TeO6 (±1.5 kcal/mol)

a) Pm, 125.6 Å³ per formula unit, relative energy 0.0 kcal/mol; a = 5.500 Å, b = 8.179 Å, c = 5.583 Å, β = 90.5 °
   Sr: 11 O at 2.54–3.19 Å
   Li: 6 O at 1.93–2.36 Å
   Te: 6 O at 1.85–1.97 Å
   O: 1 Te at 1.85–1.97 Å, 1 Li at 1.93–2.36 Å, 2 to 4 Sr at 2.54–3.19 Å
b) P1, 126.3 Å³ per formula unit, relative energy 0.4 kcal/mol; a = 5.675 Å, b = 5.681 Å, c = 7.843 Å, α = 89.9 °, β = 87.8 °, γ = 89.8 °
   Sr: 12 O at 2.50–3.39 Å
   Li: 6 O at 1.96–2.36 Å
   Te: 6 O at 1.87–1.98 Å
   O: 1 Te at 1.87–1.98 Å, 1 Li at 1.96–2.36 Å, 4 Sr at 2.50–3.39 Å